Relaxed crystal structures (computed, machine-learned potential, ±0.04 eV per atom)

### K2Na4Ca5Si12O34
Space group P1 (No. 1), 57 atoms in the conventional cell
Cell: a = 7.472 Å, b = 10.196 Å, c = 12.459 Å, α = 73.31 °, β = 87.98 °, γ = 69.40 °
K ×1 at 0.7854 0.2814 0.5278
K ×1 at 0.1450 0.7189 0.4798
Na ×1 at 0.0313 0.0081 0.0079
Na ×1 at 0.5621 0.9652 0.0658
Na ×1 at 0.2443 0.3442 0.0377
Na ×1 at 0.3891 0.1597 0.5766
Ca ×1 at 0.7605 0.5070 0.9897
Ca ×1 at 0.5392 0.3730 0.8177
Ca ×1 at 0.0231 0.3400 0.7565
Ca ×1 at 0.4154 0.6906 0.1550
Ca ×1 at 0.9385 0.6791 0.1579
Si ×1 at 0.3695 0.7100 0.7575
Si ×1 at 0.9919 0.6478 0.7624
Si ×1 at 0.6683 0.2933 0.2640
Si ×1 at 0.0522 0.3040 0.2569
Si ×1 at 0.6925 0.6144 0.6154
Si ×1 at 0.3041 0.4327 0.3008
Si ×1 at 0.2359 0.9835 0.2546
Si ×1 at 0.8338 0.9762 0.2563
Si ×1 at 0.7654 0.9707 0.7606
Si ×1 at 0.1276 0.0317 0.7651
Si ×1 at 0.6271 0.7727 0.3594
Si ×1 at 0.4042 0.1385 0.8455
O ×1 at 0.4946 0.5841 0.8626
O ×1 at 0.0142 0.5021 0.8616
O ×1 at 0.6094 0.4384 0.1570
O ×1 at 0.9836 0.4344 0.1429
O ×1 at 0.4990 0.7260 0.6488
O ×1 at 0.8925 0.6335 0.6506
O ×1 at 0.5184 0.3261 0.3621
O ×1 at 0.1568 0.3465 0.3491
O ×1 at 0.1995 0.6579 0.7199
O ×1 at 0.8748 0.2673 0.3214
O ×1 at 0.2726 0.8717 0.7681
O ×1 at 0.8628 0.7920 0.7932
O ×1 at 0.6852 0.1446 0.2365
O ×1 at 0.2028 0.1565 0.2336
O ×1 at 0.6784 0.6483 0.4811
O ×1 at 0.3291 0.4301 0.1687
O ×1 at 0.6656 0.6981 0.2616
O ×1 at 0.2275 0.5969 0.3044
O ×1 at 0.7173 0.4472 0.6744
O ×1 at 0.3572 0.2758 0.7332
O ×1 at 0.4027 0.8800 0.3566
O ×1 at 0.7638 0.8681 0.3592
O ×1 at 0.7006 0.0535 0.6341
O ×1 at 0.1011 0.1598 0.6529
O ×1 at 0.2860 0.9382 0.1433
O ×1 at 0.8470 0.9284 0.1457
O ×1 at 0.5897 0.9955 0.8441
O ×1 at 0.2161 0.0835 0.8611
O ×1 at 0.6662 0.7253 0.0398
O ×1 at 0.1448 0.7580 0.0390
O ×1 at 0.8368 0.2985 0.9195
O ×1 at 0.4376 0.1967 0.9463
O ×1 at 0.0410 0.9613 0.3070
O ×1 at 0.9239 0.0229 0.8118
Volume 848.7 Å³ per formula unit, formation energy -162.27 eV per formula unit

### K2Na4Ca5Si12O34
Space group Cm (No. 8), 114 atoms in the conventional cell
Cell: a = 18.843 Å, b = 7.326 Å, c = 12.626 Å, β = 113.17 °
K ×2 at 0.6575 0.5000 0.5046
K ×2 at 0.8456 0.0000 0.5049
Na ×2 at 0.9977 0.0000 0.9989
Na ×2 at 0.9996 0.5000 0.9934
Na ×2 at 0.7409 0.0000 0.9865
Na ×2 at 0.9775 0.5000 0.4115
Ca ×2 at 0.7554 0.5000 0.0071
Ca ×4 at 0.6570 0.2483 0.1533
Ca ×4 at 0.8410 0.2479 0.8445
Si ×4 at 0.8523 0.2121 0.2504
Si ×4 at 0.6447 0.2925 0.7473
Si ×2 at 0.7960 0.5000 0.3694
Si ×2 at 0.7027 0.0000 0.6327
Si ×4 at 0.9831 0.2106 0.7511
Si ×4 at 0.5170 0.2911 0.2515
Si ×2 at 0.8650 0.5000 0.6326
Si ×2 at 0.6358 0.0000 0.3702
O ×4 at 0.7794 0.2529 0.1371
O ×4 at 0.7202 0.2764 0.8619
O ×4 at 0.8476 0.3228 0.3615
O ×4 at 0.6539 0.1797 0.6408
O ×2 at 0.8621 0.0000 0.2916
O ×2 at 0.6288 0.5000 0.6964
O ×4 at 0.9341 0.2814 0.2487
O ×4 at 0.5675 0.2217 0.7609
O ×2 at 0.7995 0.5000 0.4999
O ×2 at 0.7003 0.0000 0.5016
O ×2 at 0.8227 0.5000 0.7190
O ×2 at 0.7897 0.0000 0.7217
O ×2 at 0.7097 0.5000 0.2783
O ×2 at 0.6759 0.0000 0.2814
O ×4 at 0.9178 0.3194 0.6409
O ×4 at 0.5799 0.1767 0.3616
O ×4 at 0.9676 0.2388 0.8638
O ×4 at 0.5314 0.2636 0.1386
O ×2 at 0.8677 0.5000 0.9700
O ×2 at 0.8605 0.0000 0.9682
O ×2 at 0.6375 0.5000 0.0322
O ×2 at 0.6328 0.0000 0.0335
O ×2 at 0.9720 0.0000 0.7045
O ×2 at 0.5273 0.5000 0.3000
Volume 801.2 Å³ per formula unit, formation energy -166.65 eV per formula unit

### KNaCaThSi8O20
Space group P-42c (No. 112), 64 atoms in the conventional cell
Cell: a = 7.545 Å, c = 14.672 Å
K ×2 at 0.0000 0.0000 0.5000
Na ×2 at 0.0000 0.5000 0.2500
Ca ×2 at 0.5000 0.0000 0.2500
Th ×2 at 0.0000 0.0000 0.2500
Si ×8 at 0.2573 0.3343 0.3917
Si ×8 at 0.6620 0.2639 0.3900
O ×8 at 0.0988 0.2389 0.3423
O ×8 at 0.7461 0.1061 0.3339
O ×8 at 0.2385 0.3148 0.5014
O ×8 at 0.4510 0.2539 0.3630
O ×8 at 0.7404 0.4569 0.3635
Volume 417.6 Å³ per formula unit, formation energy -104.31 eV per formula unit

### K2CaNd4Nb2O12
Space group C2/m (No. 12), 42 atoms in the conventional cell
Cell: a = 12.497 Å, b = 5.744 Å, c = 9.234 Å, β = 102.17 °
K ×4 at 0.6273 0.5000 0.9964
Ca ×2 at 0.5000 0.0000 0.0000
Nd ×4 at 0.6225 0.5000 0.4092
Nd ×4 at 0.5770 0.0000 0.6806
Nb ×4 at 0.6858 0.0000 0.2447
O ×8 at 0.7715 0.7537 0.3477
O ×8 at 0.9500 0.7341 0.7906
O ×4 at 0.0000 0.7522 0.5000
O ×4 at 0.6788 0.0000 0.0327
Volume 324.0 Å³ per formula unit, formation energy -64.24 eV per formula unit

Relaxed crystal structures (±0.03 eV per atom)

K2CaNd4Nb2O12
Space group Cm (No. 8), 42 atoms in the conventional cell
Cell: a = 12.379 Å, b = 5.798 Å, c = 8.925 Å, β = 105.67 °
K ×2 at 0.1178 0.0000 0.4862; neighbours 9 O at 2.59–3.48 Å
K ×2 at 0.3571 0.5000 0.4530; neighbours 9 O at 2.53–3.12 Å
Ca ×2 at 0.4195 0.5000 0.7775; neighbours 6 O at 2.30–2.41 Å
Nd ×2 at 0.1616 0.0000 0.9550; neighbours 8 O at 2.46–2.75 Å
Nd ×2 at 0.0806 0.5000 0.1891; neighbours 7 O at 2.35–2.76 Å
Nd ×2 at 0.4073 0.0000 0.8059; neighbours 7 O at 2.33–2.68 Å
Nd ×2 at 0.3713 0.5000 0.0915; neighbours 8 O at 2.39–2.71 Å
Nb ×2 at 0.1461 0.5000 0.7021; neighbours 5 O at 1.82–2.06 Å
Nb ×2 at 0.3466 0.0000 0.2946; neighbours 5 O at 1.86–2.03 Å
O ×4 at 0.2675 0.2771 0.8246; neighbours 1 Nb at 2.06 Å, 3 Nd at 2.40–2.71 Å, 1 Ca at 2.41 Å, 1 K at 3.48 Å
O ×4 at 0.4586 0.2355 0.2933; neighbours 1 Nb at 1.95 Å, 2 Nd at 2.39 Å, 2 K at 2.63–2.71 Å
O ×4 at 0.0010 0.7659 0.9915; neighbours 4 Nd at 2.33–2.50 Å, 1 Ca at 2.34 Å
O ×4 at 0.0396 0.2562 0.7084; neighbours 1 Nb at 1.94 Å, 1 Ca at 2.30 Å, 2 Nd at 2.49–2.75 Å, 2 K at 2.85–3.12 Å
O ×4 at 0.2357 0.2436 0.1851; neighbours 1 Nb at 2.03 Å, 3 Nd at 2.44–2.55 Å, 1 K at 2.87 Å
O ×2 at 0.1675 0.5000 0.5083; neighbours 1 Nb at 1.82 Å, 3 K at 2.53–2.96 Å, 1 Nd at 2.76 Å
O ×2 at 0.3289 0.0000 0.4956; neighbours 1 Nb at 1.86 Å, 3 K at 2.59–2.96 Å, 1 Nd at 2.68 Å
Volume 308.4 Å³ per formula unit, formation energy -62.81 eV per formula unit

K2CaNd4Nb2O12
Space group P1 (No. 1), 21 atoms in the conventional cell
Cell: a = 5.803 Å, b = 6.914 Å, c = 8.752 Å, α = 75.74 °, β = 86.03 °, γ = 67.31 °
K ×1 at 0.8581 0.2436 0.5234; neighbours 9 O at 2.64–3.45 Å
K ×1 at 0.0018 0.8087 0.3649; neighbours 10 O at 2.41–3.52 Å
Ca ×1 at 0.3028 0.6221 0.6317; neighbours 6 O at 2.21–2.70 Å
Nd ×1 at 0.8463 0.2853 0.0617; neighbours 8 O at 2.37–2.68 Å
Nd ×1 at 0.4524 0.1126 0.8167; neighbours 7 O at 2.28–2.84 Å
Nd ×1 at 0.5435 0.8225 0.2179; neighbours 7 O at 2.31–2.59 Å
Nd ×1 at 0.1131 0.7503 0.9592; neighbours 7 O at 2.27–2.59 Å
Nb ×1 at 0.3074 0.3242 0.3021; neighbours 5 O at 1.85–2.03 Å
Nb ×1 at 0.7570 0.6420 0.7229; neighbours 5 O at 1.91–2.16 Å
O ×1 at 0.9789 0.5324 0.1886; neighbours 1 Nb at 2.03 Å, 3 Nd at 2.47–2.61 Å, 2 K at 2.78–3.31 Å
O ×1 at 0.8504 0.8819 0.7080; neighbours 1 Nb at 1.91 Å, 2 Nd at 2.53 Å, 2 K at 2.64–3.18 Å, 1 Ca at 2.70 Å
O ×1 at 0.7425 0.9874 0.0221; neighbours 4 Nd at 2.27–2.46 Å, 1 K at 3.19 Å
O ×1 at 0.1826 0.1075 0.3021; neighbours 1 Nb at 1.90 Å, 2 Nd at 2.48–2.68 Å, 2 K at 2.59–2.68 Å
O ×1 at 0.3730 0.8504 0.7411; neighbours 1 Nb at 2.16 Å, 1 Ca at 2.21 Å, 2 Nd at 2.28–2.48 Å, 1 K at 3.45 Å
O ×1 at 0.2255 0.0078 0.0201; neighbours 4 Nd at 2.28–2.37 Å, 1 K at 3.39 Å
O ×1 at 0.6351 0.1325 0.2822; neighbours 1 Nb at 1.88 Å, 2 K at 2.41–2.94 Å, 2 Nd at 2.45–2.59 Å
O ×1 at 0.0797 0.4568 0.8361; neighbours 1 Nb at 1.98 Å, 1 Ca at 2.45 Å, 3 Nd at 2.56–2.62 Å
O ×1 at 0.2961 0.3640 0.5049; neighbours 1 Nb at 1.85 Å, 1 Ca at 2.34 Å, 1 Nd at 2.84 Å, 3 K at 2.87–3.04 Å
O ×1 at 0.6174 0.6757 0.4931; neighbours 1 Nb at 2.15 Å, 1 Ca at 2.22 Å, 1 Nd at 2.37 Å, 3 K at 2.72–3.52 Å
O ×1 at 0.6363 0.3920 0.8000; neighbours 1 Nb at 2.06 Å, 1 Ca at 2.30 Å, 2 Nd at 2.48–2.51 Å, 1 K at 2.89 Å
O ×1 at 0.4293 0.5467 0.1654; neighbours 1 Nb at 2.03 Å, 3 Nd at 2.40–2.66 Å, 1 K at 3.16 Å
Volume 313.9 Å³ per formula unit, formation energy -63.52 eV per formula unit

K2CaNd4Nb2O12
Space group Cm (No. 8), 42 atoms in the conventional cell
Cell: a = 12.804 Å, b = 5.789 Å, c = 8.975 Å, β = 107.24 °
K ×2 at 0.6152 0.5000 0.4919; neighbours 9 O at 2.61–3.50 Å
K ×2 at 0.8876 0.0000 0.5090; neighbours 7 O at 2.59–3.01 Å
Ca ×2 at 0.6508 0.0000 0.9818; neighbours 8 O at 2.19–2.65 Å
Nd ×2 at 0.6309 0.5000 0.9139; neighbours 8 O at 2.36–2.55 Å
Nd ×2 at 0.5677 0.0000 0.2355; neighbours 7 O at 2.22–2.89 Å
Nd ×2 at 0.9023 0.5000 0.7904; neighbours 7 O at 2.41–2.53 Å
Nd ×2 at 0.8937 0.0000 0.0758; neighbours 8 O at 2.31–2.79 Å
Nb ×2 at 0.6619 0.0000 0.6821; neighbours 5 O at 1.83–2.09 Å
Nb ×2 at 0.8298 0.5000 0.2953; neighbours 5 O at 1.85–2.08 Å
O ×4 at 0.7646 0.7692 0.8383; neighbours 1 Nb at 2.09 Å, 3 Nd at 2.48–2.64 Å, 1 Ca at 2.58 Å, 1 K at 3.50 Å
O ×4 at 0.9496 0.7397 0.2918; neighbours 1 Nb at 2.08 Å, 2 Nd at 2.22–2.39 Å, 2 K at 2.76–2.78 Å
O ×4 at 0.5059 0.2383 0.0028; neighbours 4 Nd at 2.31–2.50 Å, 1 Ca at 2.36 Å
O ×4 at 0.5491 0.7763 0.7213; neighbours 1 Nb at 2.05 Å, 2 Nd at 2.36–2.51 Å, 1 Ca at 2.65 Å, 2 K at 2.85–2.92 Å
O ×4 at 0.7341 0.7381 0.1516; neighbours 1 Nb at 2.03 Å, 1 Ca at 2.19 Å, 3 Nd at 2.55–2.89 Å
O ×2 at 0.6819 0.0000 0.4884; neighbours 1 Nb at 1.83 Å, 1 Nd at 2.31 Å, 3 K at 2.59–3.02 Å
O ×2 at 0.8197 0.5000 0.4965; neighbours 1 Nb at 1.85 Å, 1 Nd at 2.53 Å, 3 K at 2.61–3.01 Å
Volume 317.6 Å³ per formula unit, formation energy -61.48 eV per formula unit

KCa2Nb3O10
Space group P1 (No. 1), 64 atoms in the conventional cell
Cell: a = 7.683 Å, b = 7.728 Å, c = 14.806 Å, α = 97.44 °, β = 90.44 °, γ = 90.04 °
K: neighbours 7 to 8 O at 2.69–3.53 Å
Ca: neighbours 8 to 11 O at 2.32–3.05 Å
Nb: neighbours 6 O at 1.75–2.42 Å
O: neighbours 1 to 2 Nb at 1.75–2.42 Å, 0 to 3 Ca at 2.32–3.05 Å, 0 to 3 K at 2.69–3.53 Å
Volume 217.9 Å³ per formula unit, formation energy -48.92 eV per formula unit

KCaTbNbO6
Space group F-43m (No. 216), 40 atoms in the conventional cell
Cell: a = 8.190 Å
K ×4 at 0.2500 0.7500 0.2500; neighbours 12 O at 2.90 Å
Ca ×4 at 0.7500 0.7500 0.2500; neighbours 12 O at 2.90 Å
Tb ×4 at 0.0000 0.0000 0.0000; neighbours 6 O at 2.12 Å
Nb ×4 at 0.0000 0.0000 0.5000; neighbours 6 O at 1.97 Å
O ×24 at 0.7408 0.0000 0.0000; neighbours 1 Nb at 1.97 Å, 1 Tb at 2.12 Å, 2 K at 2.90 Å, 2 Ca at 2.90 Å
Volume 137.3 Å³ per formula unit, formation energy -29.56 eV per formula unit

KCaNdP2O8
Space group P6_4 (No. 172), 39 atoms in the conventional cell
Cell: a = 6.976 Å, c = 12.779 Å
K ×3 at 0.0000 0.0000 0.5677; neighbours 8 O at 2.83–3.07 Å
Ca ×3 at 0.5000 0.5000 0.1655; neighbours 8 O at 2.35–2.64 Å
Nd ×3 at 0.5000 0.0000 0.0026; neighbours 8 O at 2.36–2.54 Å
P ×3 at 0.5000 0.0000 0.7543; neighbours 4 O at 1.54 Å
P ×3 at 0.5000 0.0000 0.2485; neighbours 4 O at 1.53 Å
O ×6 at 0.6989 0.5640 0.3487; neighbours 1 P at 1.54 Å, 1 Nd at 2.36 Å, 1 Ca at 2.64 Å, 1 K at 3.07 Å
O ×6 at 0.6969 0.5591 0.8421; neighbours 1 P at 1.54 Å, 1 Ca at 2.35 Å, 1 Nd at 2.52 Å, 1 K at 2.83 Å
O ×6 at 0.8662 0.5660 0.6535; neighbours 1 P at 1.53 Å, 1 Nd at 2.37 Å, 1 Ca at 2.59 Å, 1 K at 2.90 Å
O ×6 at 0.8635 0.5602 0.1614; neighbours 1 P at 1.54 Å, 1 Ca at 2.35 Å, 1 Nd at 2.54 Å, 1 K at 2.88 Å
Volume 179.5 Å³ per formula unit, formation energy -41.36 eV per formula unit